Relaxed crystal structures (computed, from a machine-learned potential, ±0.7 kcal/mol per atom)

### V3OF11
Space group Pc (No. 7), 30 atoms in the conventional cell
Cell: a = 13.938 Å, b = 5.033 Å, c = 5.357 Å, β = 99.18 °
V ×2 at 0.0004 0.7501 0.0066; neighbours 6 F at 1.72–1.92 Å
V ×2 at 0.3315 0.2563 0.0937; neighbours 2 O at 1.60–2.16 Å, 4 F at 1.73–2.25 Å
V ×2 at 0.6659 0.7501 0.3391; neighbours 6 F at 1.72–1.92 Å
O ×2 at 0.3010 0.5698 0.3442; neighbours 2 V at 1.60–2.16 Å
F ×2 at 0.6347 0.5517 0.0308; neighbours 2 V at 1.92 Å
F ×2 at 0.9696 0.4478 0.1979; neighbours 2 V at 1.92 Å
F ×2 at 0.6973 0.0515 0.1479; neighbours 2 V at 1.92 Å
F ×2 at 0.1189 0.6428 0.0377; neighbours 1 V at 1.72 Å
F ×2 at 0.4473 0.3719 0.2038; neighbours 1 V at 1.73 Å
F ×2 at 0.7843 0.6420 0.3707; neighbours 1 V at 1.72 Å
F ×2 at 0.2196 0.1477 0.1564; neighbours 1 V at 1.73 Å
F ×2 at 0.5479 0.8597 0.3101; neighbours 1 V at 1.72 Å
F ×2 at 0.8822 0.1421 0.4763; neighbours 1 V at 1.72 Å
F ×2 at 0.0316 0.9478 0.3157; neighbours 2 V at 1.92 Å
F ×2 at 0.3679 0.0484 0.4691; neighbours 2 V at 1.78–2.25 Å
Volume 185.5 Å³ per formula unit, formation energy -963 kcal/mol

### V4OF12
Space group Cm (No. 8), 34 atoms in the conventional cell
Cell: a = 14.954 Å, b = 3.837 Å, c = 8.215 Å, β = 103.70 °
V ×2 at 0.9121 0.0000 0.6373; neighbours 5 F at 1.69–1.92 Å, 1 O at 2.03 Å
V ×2 at 0.8833 0.0000 0.0111; neighbours 5 F at 1.76–1.97 Å, 1 O at 2.18 Å
V ×2 at 0.5936 0.5000 0.3867; neighbours 6 F at 1.76–2.03 Å
V ×2 at 0.6080 0.5000 0.9571; neighbours 1 O at 1.71 Å, 4 F at 1.71–1.92 Å
O ×2 at 0.9919 0.0000 0.8750; neighbours 3 V at 1.71–2.18 Å
F ×2 at 0.8921 0.5000 0.0043; neighbours 2 V at 1.92 Å
F ×2 at 0.9180 0.5000 0.6462; neighbours 2 V at 1.92 Å
F ×2 at 0.7835 0.0000 0.0886; neighbours 1 V at 1.76 Å
F ×2 at 0.8406 0.0000 0.4443; neighbours 1 V at 1.69 Å
F ×2 at 0.8256 0.0000 0.7690; neighbours 2 V at 1.87–1.97 Å
F ×2 at 0.6475 0.5000 0.1867; neighbours 2 V at 1.84–1.99 Å
F ×2 at 0.7034 0.5000 0.5240; neighbours 1 V at 1.76 Å
F ×2 at 0.6878 0.5000 0.8389; neighbours 1 V at 1.71 Å
F ×2 at 0.5807 0.0000 0.3746; neighbours 2 V at 1.93 Å
F ×2 at 0.9744 0.0000 0.2154; neighbours 2 V at 1.89–1.99 Å
F ×2 at 0.6076 0.0000 0.9644; neighbours 2 V at 1.92 Å
F ×2 at 0.5233 0.5000 0.5704; neighbours 2 V at 1.87–2.03 Å
Volume 229.0 Å³ per formula unit, formation energy -1133 kcal/mol

### V2OF5
Space group P1 (No. 1), 24 atoms in the conventional cell
Cell: a = 5.109 Å, b = 5.314 Å, c = 12.508 Å, α = 88.03 °, β = 89.73 °, γ = 61.49 °
V ×1 at 0.6820 0.6610 0.3221; neighbours 1 O at 1.63 Å, 5 F at 1.93–2.00 Å
V ×1 at 0.6733 0.6611 0.8327; neighbours 5 F at 1.89–1.96 Å, 1 O at 2.00 Å
V ×1 at 0.3260 0.3387 0.1667; neighbours 5 F at 1.88–1.97 Å, 1 O at 2.00 Å
V ×1 at 0.3577 0.3224 0.6547; neighbours 1 O at 1.62 Å, 5 F at 1.92–2.04 Å
V ×1 at 0.0036 0.9998 0.4981; neighbours 5 F at 1.91–1.94 Å, 1 O at 2.00 Å
V ×1 at 0.9760 0.0233 0.9938; neighbours 1 O at 1.62 Å, 5 F at 1.92–2.06 Å
O ×1 at 0.7669 0.3034 0.9195; neighbours 2 V at 1.62–2.00 Å
O ×1 at 0.9125 0.5416 0.2234; neighbours 2 V at 1.63–2.00 Å
O ×1 at 0.5931 0.2019 0.5581; neighbours 2 V at 1.62–2.00 Å
F ×1 at 0.2781 0.8420 0.8870; neighbours 2 V at 1.91–1.94 Å
F ×1 at 0.5232 0.5503 0.7144; neighbours 2 V at 1.90–1.95 Å
F ×1 at 0.4106 0.7974 0.4477; neighbours 2 V at 1.94–2.00 Å
F ×1 at 0.9322 0.3409 0.4191; neighbours 2 V at 1.91–1.95 Å
F ×1 at 0.1294 0.1324 0.6184; neighbours 2 V at 1.92 Å
F ×1 at 0.8061 0.7821 0.9543; neighbours 2 V at 1.92–1.94 Å
F ×1 at 0.2164 0.1836 0.0507; neighbours 2 V at 1.91–1.95 Å
F ×1 at 0.0623 0.4765 0.7772; neighbours 2 V at 1.89–2.04 Å
F ×1 at 0.8607 0.8791 0.3804; neighbours 2 V at 1.91–1.94 Å
F ×1 at 0.3824 0.0097 0.2526; neighbours 2 V at 1.92 Å
F ×1 at 0.0607 0.6677 0.5807; neighbours 2 V at 1.91–1.94 Å
F ×1 at 0.5896 0.0212 0.7570; neighbours 2 V at 1.92–1.96 Å
F ×1 at 0.2638 0.6652 0.0833; neighbours 2 V at 1.88–2.06 Å
F ×1 at 0.4498 0.4733 0.2866; neighbours 2 V at 1.92–1.94 Å
F ×1 at 0.7436 0.1253 0.1214; neighbours 2 V at 1.92–1.97 Å
Volume 99.4 Å³ per formula unit, formation energy -556 kcal/mol

### V3OF11
Space group P1 (No. 1), 30 atoms in the conventional cell
Cell: a = 5.113 Å, b = 5.330 Å, c = 14.631 Å, α = 81.81 °, β = 87.28 °, γ = 89.65 °
V ×1 at 0.9588 0.1311 0.0141; neighbours 1 O at 1.56 Å, 5 F at 1.72–2.24 Å
V ×1 at 0.4947 0.8455 0.3438; neighbours 6 F at 1.71–1.93 Å
V ×1 at 0.9605 0.6959 0.6614; neighbours 6 F at 1.72–1.93 Å
V ×1 at 0.5239 0.5048 0.9714; neighbours 1 O at 1.55 Å, 4 F at 1.73–1.90 Å
V ×1 at 0.9940 0.3460 0.3439; neighbours 6 F at 1.72–1.93 Å
V ×1 at 0.4596 0.1958 0.6613; neighbours 6 F at 1.72–1.93 Å
O ×1 at 0.5309 0.7660 0.9090; neighbours 1 V at 1.55 Å
O ×1 at 0.1130 0.0521 0.1032; neighbours 1 V at 1.56 Å
F ×1 at 0.1664 0.0006 0.6333; neighbours 2 V at 1.92 Å
F ×1 at 0.6575 0.8908 0.6921; neighbours 2 V at 1.92 Å
F ×1 at 0.3802 0.8194 0.4572; neighbours 1 V at 1.72 Å
F ×1 at 0.0475 0.6697 0.7745; neighbours 1 V at 1.72 Å
F ×1 at 0.6175 0.8619 0.2320; neighbours 1 V at 1.71 Å
F ×1 at 0.8695 0.7288 0.5488; neighbours 1 V at 1.72 Å
F ×1 at 0.7152 0.3104 0.8995; neighbours 2 V at 1.83–2.24 Å
F ×1 at 0.2003 0.6512 0.3158; neighbours 2 V at 1.92 Å
F ×1 at 0.2611 0.5022 0.6317; neighbours 2 V at 1.91 Å
F ×1 at 0.2239 0.3443 0.9403; neighbours 2 V at 1.87–1.96 Å
F ×1 at 0.8403 0.4731 0.0350; neighbours 2 V at 1.90–1.98 Å
F ×1 at 0.6939 0.5388 0.3743; neighbours 2 V at 1.91–1.93 Å
F ×1 at 0.7537 0.3918 0.6896; neighbours 2 V at 1.92 Å
F ×1 at 0.3687 0.5566 0.0748; neighbours 1 V at 1.73 Å
F ×1 at 0.0879 0.3133 0.4563; neighbours 1 V at 1.72 Å
F ×1 at 0.3390 0.1744 0.7736; neighbours 1 V at 1.72 Å
F ×1 at 0.9088 0.3769 0.2307; neighbours 1 V at 1.72 Å
F ×1 at 0.5776 0.2217 0.5484; neighbours 1 V at 1.72 Å
F ×1 at 0.0341 0.8994 0.9463; neighbours 1 V at 1.72 Å
F ×1 at 0.2968 0.1497 0.3130; neighbours 2 V at 1.92–1.93 Å
F ×1 at 0.6360 0.0460 0.0532; neighbours 1 V at 1.76 Å
F ×1 at 0.7888 0.0418 0.3713; neighbours 2 V at 1.92 Å
Volume 197.1 Å³ per formula unit, formation energy -965 kcal/mol